## Pr polymorphs (computed, ±0.6 kJ/mol)

A) P6_3/mmc, 33.9 Å³ per formula unit, energy above the lowest 1.8 kJ/mol; a = 3.643 Å, c = 5.900 Å
   Pr (0.667, 0.333, 0.750): 12 Pr at 3.62–3.64 Å
B) R-3m, 33.5 Å³ per formula unit, energy above the lowest 0.5 kJ/mol; a = 3.632 Å, c = 26.421 Å
   Pr (0.667, 0.333, 0.333): 12 Pr at 3.61–3.63 Å
   Pr (0.000, 0.000, 0.222): 12 Pr at 3.61–3.63 Å
C) Fm-3m, 33.4 Å³ per formula unit, energy above the lowest 1.0 kJ/mol; a = 5.113 Å
   Pr (0.000, 0.000, 0.000): 12 Pr at 3.62 Å
D) P6_3/mmc, 33.4 Å³ per formula unit, energy above the lowest 0.0 kJ/mol; a = 3.624 Å, c = 11.751 Å
   Pr (0.000, 0.000, 0.000): 12 Pr at 3.61–3.62 Å
   Pr (0.333, 0.667, 0.250): 12 Pr at 3.61–3.62 Å
E) C2/m, 33.4 Å³ per formula unit, energy above the lowest 1.0 kJ/mol; a = 6.263 Å, b = 3.616 Å, c = 6.261 Å, β = 109.5 °
   Pr (0.248, 0.500, 0.750): 12 Pr at 3.60–3.63 Å
F) I4/mmm, 33.5 Å³ per formula unit, energy above the lowest 8.0 kJ/mol; a = 4.257 Å, c = 3.699 Å
   Pr (0.000, 0.000, 0.000): 14 Pr at 3.53–4.26 Å

## Crystal structures (±0.05 eV per atom)

### Tb3Pr
Space group P6_3/mmc (No. 194), 8 atoms in the conventional cell
Cell: a = 7.192 Å, c = 5.738 Å
Tb ×6 at 0.3312 0.1656 0.7500; neighbours 8 Tb at 3.53–3.62 Å, 4 Pr at 3.55–3.60 Å
Pr ×2 at 0.6667 0.3333 0.2500; neighbours 12 Tb at 3.55–3.60 Å, 6 Pr at 5.05 Å
Volume 128.5 Å³ per formula unit, formation energy 0.06 eV per formula unit

### Tb3Pr
Space group P-6m2 (No. 187), 4 atoms in the conventional cell
Cell: a = 3.585 Å, c = 11.511 Å
Tb ×1 at 0.3333 0.6667 0.5000; neighbours 12 Tb at 3.51–3.58 Å
Tb ×2 at 0.0000 0.0000 0.2539; neighbours 9 Tb at 3.51–3.58 Å, 3 Pr at 3.58 Å
Pr ×1 at 0.3333 0.6667 0.0000; neighbours 6 Tb at 3.58 Å, 6 Pr at 3.58 Å
Volume 128.1 Å³ per formula unit, formation energy 0.04 eV per formula unit
Same arrangement of atoms: Tc3Os, MgCd3, UHg3

### Tb3Pr
Space group I4/mmm (No. 139), 8 atoms in the conventional cell
Cell: a = 5.030 Å, c = 10.015 Å
Tb ×4 at 0.0000 0.5000 0.2500; neighbours 8 Tb at 3.55 Å, 4 Pr at 3.55 Å
Tb ×2 at 0.0000 0.0000 0.5000; neighbours 8 Tb at 3.55 Å, 4 Pr at 3.56 Å
Pr ×2 at 0.5000 0.5000 0.5000; neighbours 12 Tb at 3.55 Å, 4 Pr at 5.03 Å
Volume 126.7 Å³ per formula unit, formation energy 0.11 eV per formula unit

### Tb2Pr
Space group R3m (No. 160), 9 atoms in the conventional cell
Cell: a = 3.568 Å, c = 26.089 Å
Tb ×3 at 0.3333 0.6667 0.8899; neighbours 9 Tb at 3.50–3.57 Å, 3 Pr at 3.57 Å
Tb ×3 at 0.0000 0.0000 0.9985; neighbours 9 Tb at 3.50–3.57 Å, 3 Pr at 3.59 Å
Pr ×3 at 0.0000 0.0000 0.7780; neighbours 6 Pr at 3.57 Å, 6 Tb at 3.57–3.59 Å
Volume 95.9 Å³ per formula unit, formation energy 0.04 eV per formula unit

### PrTe2
Space group P4/nmm (No. 129), 6 atoms in the conventional cell, origin choice 2
Cell: a = 4.452 Å, c = 9.009 Å
Pr ×2 at 0.7500 0.7500 0.2728; neighbours 9 Te at 3.24–3.32 Å, 4 Pr at 4.45 Å
Te ×2 at 0.2500 0.7500 0.0000; neighbours 4 Te at 3.15 Å, 4 Pr at 3.32 Å
Te ×2 at 0.7500 0.7500 0.6324; neighbours 5 Pr at 3.24–3.26 Å
Volume 89.3 Å³ per formula unit, formation energy -4.52 eV per formula unit
Same arrangement of atoms: UTe2, ThBi2, TbTe2, ErTe2

### Pr2Te3
Space group I-42d (No. 122), 80 atoms in the conventional cell
Cell: a = 9.392 Å, c = 28.334 Å
Pr ×8 at 0.5000 0.0000 0.4173; neighbours 8 Te at 3.16–3.34 Å, 8 Pr at 4.34–4.49 Å
Pr ×8 at 0.2500 0.6202 0.3750; neighbours 8 Te at 3.16–3.38 Å, 6 Pr at 4.33–4.44 Å
Pr ×16 at 0.6286 0.7438 0.2904; neighbours 8 Te at 3.14–3.40 Å, 7 Pr at 4.33–4.49 Å
Te ×16 at 0.8266 0.0740 0.4327; neighbours 6 Pr at 3.18–3.40 Å
Te ×16 at 0.4254 0.3222 0.3976; neighbours 5 Pr at 3.14–3.35 Å
Te ×16 at 0.3228 0.5794 0.2656; neighbours 5 Pr at 3.15–3.34 Å
Volume 156.2 Å³ per formula unit, formation energy -8.60 eV per formula unit
Same arrangement of atoms: La2Te3, Sm2Te3, Np2Te3, U2Te3

## PrA (Cmcm), A = Ni, Pd and Pt

{"compound": "PrNi", "a (Å)": "3.780", "b (Å)": "10.558", "c (Å)": "4.329", "volume per formula unit (Å³)": "43.2", "shortest distance from A (Å)": "2.67", "formation energy (eV per formula unit)": "−0.67"}
{"compound": "PrPd", "a (Å)": "3.848", "b (Å)": "10.842", "c (Å)": "4.558", "volume per formula unit (Å³)": "47.5", "shortest distance from A (Å)": "2.95", "formation energy (eV per formula unit)": "−1.68"}
{"compound": "PrPt", "a (Å)": "3.894", "b (Å)": "10.864", "c (Å)": "4.458", "volume per formula unit (Å³)": "47.1", "shortest distance from A (Å)": "2.93", "formation energy (eV per formula unit)": "−2.25"}

## Crystal structures (±5 kJ/mol per atom)

### Pr
Space group P6_3/mmc (No. 194), 2 atoms in the conventional cell
Cell: a = 3.643 Å, c = 5.900 Å
Pr ×2; neighbours 12 Pr at 3.62–3.64 Å
Volume 33.9 Å³ per formula unit, formation energy 2 kJ/mol
Same arrangement of atoms: Pd, Er, Rb, Pu

### PrPt
Space group Pnma (No. 62), 8 atoms in the conventional cell
Cell: a = 7.315 Å, b = 4.501 Å, c = 5.717 Å
Pr ×4; neighbours 7 Pt at 2.97–3.13 Å, 10 Pr at 3.77–4.50 Å
Pt ×4; neighbours 2 Pt at 2.92 Å, 7 Pr at 2.97–3.13 Å
Volume 47.1 Å³ per formula unit, formation energy -217 kJ/mol

### PrPt
Space group Cmcm (No. 63), 8 atoms in the conventional cell
Cell: a = 3.894 Å, b = 10.864 Å, c = 4.458 Å
Pr ×4; neighbours 7 Pt at 2.98–3.13 Å, 10 Pr at 3.73–4.46 Å
Pt ×4; neighbours 2 Pt at 2.93 Å, 7 Pr at 2.98–3.13 Å
Volume 47.1 Å³ per formula unit, formation energy -217 kJ/mol

### PrPt5
Space group P6/mmm (No. 191), 6 atoms in the conventional cell
Cell: a = 5.341 Å, c = 4.375 Å
Pr ×1; neighbours 18 Pt at 3.08–3.45 Å, 2 Pr at 4.38 Å
Pt ×2; neighbours 9 Pt at 2.68–3.08 Å, 3 Pr at 3.08 Å
Pt ×3; neighbours 8 Pt at 2.67 Å, 4 Pr at 3.45 Å
Volume 108.1 Å³ per formula unit, formation energy -401 kJ/mol
Same arrangement of atoms: HoCo5, EuCu5, CaNi5, HoNi5

### Pr3Pt4
Space group R-3 (No. 148), 42 atoms in the conventional cell
Cell: a = 13.565 Å, c = 5.718 Å
Pr ×18; neighbours 9 Pt at 2.89–3.34 Å, 9 Pr at 3.51–4.51 Å
Pt ×18; neighbours 7 Pr at 2.89–3.34 Å, 3 Pt at 2.89–2.98 Å
Pt ×3; neighbours 2 Pt at 2.86 Å, 6 Pr at 3.00 Å
Pt ×3; neighbours 2 Pt at 2.86 Å, 6 Pr at 2.94 Å
Volume 151.9 Å³ per formula unit, formation energy -733 kJ/mol
Same arrangement of atoms: Nd3Au4, Sm3Pt4, Pu3Pd4, Dy3Pt4

### PrPt3
Space group Pm-3m (No. 221), 4 atoms in the conventional cell
Cell: a = 4.136 Å
Pr ×1; neighbours 12 Pt at 2.92 Å, 6 Pr at 4.14 Å
Pt ×3; neighbours 4 Pr at 2.92 Å, 8 Pt at 2.92 Å
Volume 70.7 Å³ per formula unit, formation energy -331 kJ/mol
Same arrangement of atoms: SmIn3, Be3Mn, LaSn3, MoCo3

## Crystal structure

### Pr14Ag51
Space group P-6 (No. 174), 65 atoms in the conventional cell
Cell: a = 12.759 Å, c = 9.414 Å
Pr ×3 at 0.0042 0.1992 0.0000; neighbours 14 Ag at 3.12–3.38 Å, 3 Pr at 4.00–4.36 Å
Pr ×3 at 0.6652 0.1387 0.0000; neighbours 14 Ag at 3.12–3.33 Å, 3 Pr at 4.00–4.28 Å
Pr ×3 at 0.5991 0.5548 0.5000; neighbours 17 Ag at 3.13–4.33 Å, 3 Pr at 4.40–4.96 Å
Pr ×3 at 0.0483 0.7822 0.5000; neighbours 16 Ag at 2.98–4.17 Å, 3 Pr at 4.40–4.96 Å
Pr ×2 at 0.3333 0.6667 0.8056; neighbours 15 Ag at 3.09–3.32 Å, 1 Pr at 3.66 Å
Ag ×6 at 0.9559 0.1749 0.6538; neighbours 8 Ag at 2.79–3.59 Å, 4 Pr at 3.19–3.30 Å
Ag ×6 at 0.7172 0.1660 0.6521; neighbours 8 Ag at 2.80–3.61 Å, 4 Pr at 3.19–3.34 Å
Ag ×3 at 0.5118 0.6073 0.0000; neighbours 8 Ag at 2.75–2.91 Å, 4 Pr at 3.26–3.29 Å
Ag ×3 at 0.1528 0.7270 0.0000; neighbours 8 Ag at 2.75–2.91 Å, 4 Pr at 3.20–3.32 Å
Ag ×1 at 0.0000 0.0000 0.5000; neighbours 8 Ag at 2.75–2.94 Å, 3 Pr at 3.13 Å
Ag ×1 at 0.6667 0.3333 0.5000; neighbours 8 Ag at 2.75–2.90 Å, 3 Pr at 3.34 Å
Ag ×6 at 0.6616 0.5602 0.8280; neighbours 8 Ag at 2.79–3.61 Å, 4 Pr at 3.12–3.22 Å
Ag ×6 at 0.9992 0.7730 0.8310; neighbours 8 Ag at 2.80–3.59 Å, 4 Pr at 3.12–3.18 Å
Ag ×6 at 0.4053 0.4686 0.7419; neighbours 8 Ag at 2.82–3.11 Å, 4 Pr at 3.13–3.38 Å
Ag ×6 at 0.2574 0.8561 0.7362; neighbours 8 Ag at 2.79–3.11 Å, 4 Pr at 3.09–3.38 Å
Ag ×2 at 0.0000 0.0000 0.7922; neighbours 7 Ag at 2.75–2.91 Å, 6 Pr at 3.19–4.17 Å
Ag ×2 at 0.6667 0.3333 0.7921; neighbours 7 Ag at 2.75–2.95 Å, 6 Pr at 3.15–4.33 Å
Ag ×3 at 0.3132 0.5323 0.5000; neighbours 6 Ag at 2.77–2.97 Å, 5 Pr at 2.98–4.00 Å
Volume 1327.2 Å³ per formula unit, formation energy -1379 kJ/mol
Same arrangement of atoms: Nd14Ag51

## Pr3Ag polymorphs (±7 meV/atom)

a) I4/mmm, 112.6 Å³ per formula unit, relative energy 74 meV/atom
   Pr: 12 Pr at 3.33–4.71 Å, 4 Ag at 3.46 Å
   Pr: 4 Ag at 3.33 Å, 12 Pr at 3.46–4.71 Å
   Ag: 12 Pr at 3.33–3.46 Å
b) P6_3/m, 117.3 Å³ per formula unit, relative energy 0 meV/atom
   Pr: 4 Ag at 3.00–4.06 Å, 10 Pr at 3.49–4.11 Å
   Ag: 12 Pr at 3.00–4.06 Å